Mixtures of solids and their lowest-energy products at 0 K (calculated)

KF + NdF3 ⟶ KNdF4
Formation energies (kJ/mol): KF -568; NdF3 -1699; KNdF4 -2296.
ΔE = 1×(-2296) − 1×(-568) − 1×(-1699) = -29 ± 4 kJ/mol

SnSe2 + MoSe2: no products of lower energy found

2 WCl6 + 3 Zr ⟶ 2 W + 3 ZrCl4
Formation energies (kJ/mol): WCl6 -613.0; Zr 0.0; W 0.0; ZrCl4 -988.4.
ΔE = 2×(0.0) + 3×(-988.4) − 2×(-613.0) − 3×(0.0) ≈ -1739 ± 30 kJ/mol

Mg3N2 + BN: no products of lower energy found

3 MoCl4 + 4 Eu ⟶ Mo + 4 EuCl2 + 2 MoCl2
Formation energies (kJ/mol): MoCl4 -462.7; Eu 0.0; Mo 0.0; EuCl2 -825.5; MoCl2 -310.1.
ΔE = 1×(0.0) + 4×(-825.5) + 2×(-310.1) − 3×(-462.7) − 4×(0.0) ≈ -2534 ± 40 kJ/mol

LiF + Lu: no products of lower energy found